Crystal structures (calculated, ±5 kJ/mol per atom)

### Li4CoNi5O12
Space group C2 (No. 5), 44 atoms in the conventional cell
Cell: a = 4.898 Å, b = 8.367 Å, c = 9.834 Å, β = 100.42 °
Li ×4 at 0.4133 0.6676 0.2433; neighbours 6 O at 2.03–2.16 Å
Li ×4 at 0.4038 0.3317 0.2439; neighbours 6 O at 2.06–2.21 Å
Co ×2 at 0.0000 1.0000 0.0000; neighbours 6 O at 1.89–1.92 Å
Ni ×2 at 0.5000 0.6679 0.5000; neighbours 6 O at 1.87 Å
Ni ×2 at 0.5000 0.1630 0.0000; neighbours 6 O at 1.88–2.05 Å
Ni ×2 at 0.5000 0.8330 0.0000; neighbours 6 O at 1.85–1.90 Å
Ni ×2 at 0.5000 0.3343 0.5000; neighbours 6 O at 1.87 Å
Ni ×2 at 0.5000 0.0011 0.5000; neighbours 6 O at 2.01 Å
O ×4 at 0.8196 0.1707 0.8917; neighbours 2 Ni at 1.85–2.05 Å, 1 Co at 1.90 Å, 2 Li at 2.03–2.06 Å
O ×4 at 0.3588 0.8229 0.6062; neighbours 3 Ni at 1.87–2.01 Å, 2 Li at 2.13 Å
O ×4 at 0.3589 0.1793 0.6067; neighbours 3 Ni at 1.88–2.02 Å, 2 Li at 2.13–2.16 Å
O ×4 at 0.1054 0.0009 0.3936; neighbours 3 Ni at 1.87–2.02 Å, 2 Li at 2.12–2.15 Å
O ×4 at 0.7960 0.8288 0.8993; neighbours 2 Ni at 1.88–1.90 Å, 1 Co at 1.92 Å, 2 Li at 2.08–2.21 Å
O ×4 at 0.2910 0.9983 0.8978; neighbours 1 Co at 1.89 Å, 2 Ni at 1.89 Å, 2 Li at 2.08–2.10 Å
Volume 198.2 Å³ per formula unit, formation energy -2958 kJ/mol

### Na5In3ZrSi3S3O24
Space group P1 (No. 1), 117 atoms in the conventional cell
Cell: a = 8.938 Å, b = 8.947 Å, c = 22.507 Å, α = 90.09 °, β = 90.14 °, γ = 119.85 °
Na: neighbours 4 to 8 O at 2.26–3.03 Å
Zr: neighbours 6 O at 1.98–2.27 Å
In: neighbours 6 O at 1.99–2.43 Å
Si: neighbours 4 O at 1.58–1.67 Å
S: neighbours 4 O at 1.45–1.50 Å
O: neighbours 0 to 1 S at 1.45–1.50 Å, 0 to 1 In at 1.99–2.43 Å, 0 to 3 Na at 2.26–3.03 Å, 0 to 1 Si at 1.58–1.67 Å, 0 to 1 Zr at 1.98–2.27 Å
Volume 520.3 Å³ per formula unit, formation energy -8687 kJ/mol

### Gd2Si2O7
Space group P-1 (No. 2), 44 atoms in the conventional cell
Cell: a = 6.653 Å, b = 6.681 Å, c = 12.059 Å, α = 93.88 °, β = 90.57 °, γ = 91.44 °
Gd ×2 at 0.0496 0.3259 0.1173; neighbours 8 O at 2.28–2.79 Å
Gd ×2 at 0.1181 0.0864 0.3613; neighbours 8 O at 2.27–2.70 Å
Gd ×2 at 0.6351 0.7645 0.3690; neighbours 9 O at 2.22–3.21 Å
Gd ×2 at 0.3293 0.8255 0.1077; neighbours 8 O at 2.30–2.70 Å
Si ×2 at 0.8461 0.8483 0.1163; neighbours 4 O at 1.60–1.65 Å
Si ×2 at 0.5098 0.3288 0.1744; neighbours 4 O at 1.61–1.71 Å
Si ×2 at 0.6245 0.2678 0.4039; neighbours 4 O at 1.59–1.65 Å
Si ×2 at 0.8523 0.3765 0.6147; neighbours 4 O at 1.60–1.67 Å
O ×2 at 0.3571 0.4864 0.1269; neighbours 1 Si at 1.61 Å, 2 Gd at 2.28–2.30 Å
O ×2 at 0.3749 0.1377 0.2103; neighbours 1 Si at 1.63 Å, 3 Gd at 2.36–2.79 Å
O ×2 at 0.6956 0.2866 0.0930; neighbours 1 Si at 1.61 Å, 2 Gd at 2.38–2.49 Å
O ×2 at 0.6010 0.4187 0.3019; neighbours 2 Si at 1.65–1.71 Å, 1 Gd at 2.40 Å
O ×2 at 0.4165 0.1730 0.4458; neighbours 1 Si at 1.61 Å, 3 Gd at 2.27–3.21 Å
O ×2 at 0.7722 0.0878 0.3788; neighbours 1 Si at 1.59 Å, 2 Gd at 2.31 Å
O ×2 at 0.7105 0.4262 0.5055; neighbours 2 Si at 1.65–1.67 Å, 2 Gd at 2.93–3.06 Å
O ×2 at 0.7097 0.2248 0.6835; neighbours 1 Si at 1.64 Å, 3 Gd at 2.38–2.58 Å
O ×2 at 0.0319 0.2313 0.5698; neighbours 1 Si at 1.63 Å, 3 Gd at 2.33–2.70 Å
O ×2 at 0.9246 0.5809 0.6826; neighbours 1 Si at 1.60 Å, 2 Gd at 2.34–2.45 Å
O ×2 at 0.7693 0.9130 0.9972; neighbours 1 Si at 1.61 Å, 2 Gd at 2.33–2.40 Å
O ×2 at 0.6540 0.7857 0.1866; neighbours 1 Si at 1.60 Å, 2 Gd at 2.22–2.38 Å
O ×2 at 0.9994 0.6646 0.0819; neighbours 1 Si at 1.65 Å, 3 Gd at 2.36–2.43 Å
O ×2 at 0.9969 0.0072 0.1857; neighbours 1 Si at 1.63 Å, 3 Gd at 2.28–2.70 Å
Volume 133.7 Å³ per formula unit, formation energy -3798 kJ/mol

### Mg149Mo
Space group P-6m2 (No. 187), 150 atoms in the conventional cell
Cell: a = 15.871 Å, c = 15.516 Å
Mg ×6 at 0.0643 0.3341 0.5000; neighbours 12 Mg at 3.14–3.28 Å
Mg ×6 at 0.8577 0.3341 0.5000; neighbours 11 Mg at 3.01–3.28 Å, 1 Mo at 3.03 Å
Mg ×3 at 0.2665 0.5329 0.5000; neighbours 12 Mg at 3.17 Å
Mg ×3 at 0.4668 0.5332 0.5000; neighbours 12 Mg at 3.14–3.24 Å
Mg ×3 at 0.8658 0.7317 0.5000; neighbours 12 Mg at 3.16–3.24 Å
Mg ×3 at 0.0670 0.9330 0.5000; neighbours 12 Mg at 3.16–3.20 Å
Mg ×6 at 0.7302 0.4605 0.6585; neighbours 1 Mo at 3.02 Å, 11 Mg at 3.02–3.26 Å
Mg ×12 at 0.9324 0.6656 0.6661; neighbours 12 Mg at 3.15–3.23 Å
Mg ×6 at 0.1334 0.8666 0.6662; neighbours 12 Mg at 3.16–3.19 Å
Mg ×6 at 0.9333 0.8667 0.6667; neighbours 12 Mg at 3.17–3.18 Å
Mg ×6 at 0.5327 0.4673 0.6668; neighbours 12 Mg at 3.15–3.19 Å
Mg ×12 at 0.1335 0.4668 0.6670; neighbours 12 Mg at 3.16–3.18 Å
Mg ×2 at 0.3333 0.6667 0.6670; neighbours 12 Mg at 3.17 Å
Mg ×12 at 0.4675 0.3330 0.8310; neighbours 12 Mg at 3.15–3.26 Å
Mg ×2 at 0.6667 0.3333 0.8331; neighbours 12 Mg at 3.16–3.22 Å
Mg ×12 at 0.0663 0.3332 0.8330; neighbours 12 Mg at 3.16–3.19 Å
Mg ×6 at 0.8668 0.7336 0.8334; neighbours 12 Mg at 3.16–3.18 Å
Mg ×6 at 0.2666 0.5332 0.8338; neighbours 12 Mg at 3.16 Å
Mg ×6 at 0.0667 0.5333 0.8340; neighbours 12 Mg at 3.16–3.19 Å
Mg ×6 at 0.0666 0.9334 0.8335; neighbours 12 Mg at 3.17 Å
Mg ×3 at 0.9326 0.4663 0.0000; neighbours 12 Mg at 3.17–3.20 Å
Mg ×3 at 0.7334 0.4668 0.0000; neighbours 12 Mg at 3.17–3.19 Å
Mg ×6 at 0.3335 0.4669 0.0000; neighbours 12 Mg at 3.16–3.18 Å
Mg ×6 at 0.7329 0.6660 0.0000; neighbours 12 Mg at 3.17–3.20 Å
Mg ×1 at 0.3333 0.6667 0.0000; neighbours 12 Mg at 3.16 Å
Mg ×3 at 0.9332 0.8664 0.0000; neighbours 12 Mg at 3.16–3.18 Å
Mg ×3 at 0.1335 0.8665 0.0000; neighbours 12 Mg at 3.17 Å
Mo ×1 at 0.6667 0.3333 0.5000; neighbours 12 Mg at 3.02 Å
Volume 3384.6 Å³ per formula unit, formation energy 156 kJ/mol

### Na10Zn3Si6Ge5S6O48
Space group P1 (No. 1), 234 atoms in the conventional cell
Cell: a = 8.749 Å, b = 14.850 Å, c = 22.008 Å, α = 83.99 °, β = 88.18 °, γ = 89.46 °
Na: neighbours 5 to 9 O at 2.15–3.04 Å
Zn: neighbours 4 to 5 O at 1.87–2.30 Å
Si: neighbours 4 O at 1.57–1.72 Å
Ge: neighbours 4 to 6 O at 1.69–2.13 Å
S: neighbours 4 O at 1.42–1.59 Å
O: neighbours 0 to 1 Si at 1.57–1.72 Å, 0 to 1 Ge at 1.69–2.13 Å, 0 to 3 Na at 2.15–3.04 Å, 0 to 1 S at 1.42–1.59 Å, 0 to 1 Zn at 1.87–2.30 Å
Volume 947.3 Å³ per formula unit, formation energy -16006 kJ/mol

### MgTb2Ti2S2O5
Space group Immm (No. 71), 24 atoms in the conventional cell
Cell: a = 3.869 Å, b = 4.000 Å, c = 22.264 Å
Tb ×4 at 0.0000 0.0000 0.3339; neighbours 4 O at 2.43–2.56 Å, 5 S at 2.86–2.92 Å
Mg ×2 at 0.0000 0.5000 0.0000; neighbours 4 O at 2.00–2.02 Å
Ti ×4 at 0.5000 0.5000 0.4090; neighbours 5 O at 1.96–2.03 Å, 1 S at 2.55 Å
S ×4 at 0.5000 0.5000 0.2946; neighbours 1 Ti at 2.55 Å, 5 Tb at 2.86–2.92 Å
O ×4 at 0.0000 0.5000 0.3956; neighbours 2 Ti at 1.96 Å, 2 Tb at 2.43 Å
O ×4 at 0.5000 0.0000 0.4093; neighbours 2 Ti at 2.00 Å, 1 Mg at 2.02 Å, 2 Tb at 2.56 Å
O ×2 at 0.5000 0.5000 0.5000; neighbours 2 Mg at 2.00 Å, 2 Ti at 2.03 Å
Volume 172.2 Å³ per formula unit, formation energy -3396 kJ/mol